# Crystal structures (computed, machine-learned potential, ±3 kJ/mol per atom)

Sr20P12ClO48F3
Space group P1 (No. 1), 84 atoms in the conventional cell
Cell: a = 7.237 Å, b = 9.713 Å, c = 16.822 Å, α = 90.03 °, β = 90.02 °, γ = 90.02 °
Sr: neighbours 6 to 9 O at 2.44–3.39 Å, 0 to 1 Cl at 2.87–3.29 Å, 0 to 1 F at 2.40–2.46 Å
P: neighbours 4 O at 1.53 Å
Cl: neighbours 6 Sr at 2.87–3.29 Å
O: neighbours 1 P at 1.53 Å, 3 to 4 Sr at 2.44–3.39 Å
F: neighbours 3 Sr at 2.40–2.46 Å
Volume 1182.5 Å³ per formula unit, formation energy -27224 kJ/mol

Sr4CaMn2Ga2O10
Space group C2 (No. 5), 38 atoms in the conventional cell
Cell: a = 7.889 Å, b = 16.526 Å, c = 5.790 Å, β = 132.51 °
Sr ×4 at 0.7001 0.3403 0.3939; neighbours 7 O at 2.41–2.84 Å
Sr ×4 at 0.2180 0.6437 0.4692; neighbours 8 O at 2.49–3.29 Å
Ca ×2 at 0.0000 0.4283 0.0000; neighbours 5 O at 2.18–2.36 Å
Mn ×4 at 0.7246 0.7362 0.9920; neighbours 5 O at 2.06–2.18 Å
Ga ×4 at 0.3937 0.5090 0.1824; neighbours 4 O at 1.80–2.01 Å
O ×2 at 0.0000 0.7451 0.5000; neighbours 2 Mn at 2.18 Å, 4 Sr at 2.49–2.58 Å
O ×2 at 0.0000 0.7360 0.0000; neighbours 2 Mn at 2.14 Å, 4 Sr at 2.41–2.52 Å
O ×2 at 0.0000 0.2962 0.0000; neighbours 2 Mn at 2.06 Å, 1 Ca at 2.18 Å, 2 Sr at 2.69 Å
O ×2 at 0.5000 0.7412 0.5000; neighbours 2 Mn at 2.11 Å, 4 Sr at 2.59–2.65 Å
O ×4 at 0.2853 0.4138 0.9769; neighbours 1 Ga at 1.80 Å, 1 Ca at 2.36 Å, 2 Sr at 2.54–2.71 Å
O ×4 at 0.7084 0.6053 0.0162; neighbours 1 Ga at 1.80 Å, 1 Mn at 2.18 Å, 4 Sr at 2.70–3.29 Å
O ×4 at 0.7020 0.5006 0.5735; neighbours 2 Ga at 1.90–2.01 Å, 1 Ca at 2.28 Å, 2 Sr at 2.50–2.84 Å
Volume 278.2 Å³ per formula unit, formation energy -4690 kJ/mol

LaYbSe3
Space group Cmcm (No. 63), 20 atoms in the conventional cell
Cell: a = 4.059 Å, b = 13.092 Å, c = 9.915 Å
La ×4 at 0.5000 0.2476 0.2500; neighbours 8 Se at 2.96–3.37 Å
Yb ×4 at 0.0000 0.0000 0.5000; neighbours 6 Se at 2.71–2.82 Å
Se ×4 at 0.5000 0.4166 0.7500; neighbours 2 Yb at 2.71 Å, 2 La at 2.96 Å
Se ×8 at 0.0000 0.3571 0.0602; neighbours 2 Yb at 2.82 Å, 3 La at 3.12–3.37 Å
Volume 131.7 Å³ per formula unit, formation energy -1018 kJ/mol